Relaxed crystal structure (calculated, machine-learned potential, ±0.03 eV/atom)

MoS2
Space group Pmmn (No. 59), 54 atoms in the conventional cell, origin choice 2
Cell: a = 3.125 Å, b = 12.123 Å, c = 42.927 Å
Mo ×2 at 0.7500 0.7500 0.0527; neighbours 6 S at 2.39 Å
Mo ×2 at 0.7500 0.2500 0.8836; neighbours 6 S at 2.39 Å
Mo ×2 at 0.7500 0.7500 0.9254; neighbours 6 S at 2.39 Å
Mo ×2 at 0.7500 0.2500 0.0110; neighbours 6 S at 2.39 Å
Mo ×2 at 0.2500 0.2500 0.8199; neighbours 6 S at 2.39 Å
Mo ×2 at 0.7500 0.2500 0.1382; neighbours 6 S at 2.39 Å
Mo ×2 at 0.7500 0.7500 0.7979; neighbours 6 S at 2.39–2.43 Å
Mo ×2 at 0.7500 0.2500 0.2626; neighbours 4 S at 2.36 Å
Mo ×2 at 0.7500 0.2500 0.7556; neighbours 6 S at 2.38–2.41 Å
S ×4 at 0.2500 0.1247 0.7335; neighbours 2 Mo at 2.38 Å
S ×4 at 0.2500 0.8789 0.0740; neighbours 3 Mo at 2.39 Å
S ×4 at 0.7500 0.3785 0.1806; neighbours 3 Mo at 2.39 Å
S ×4 at 0.7500 0.8791 0.8831; neighbours 3 Mo at 2.39 Å
S ×4 at 0.2500 0.1210 0.8622; neighbours 3 Mo at 2.39 Å
S ×4 at 0.2500 0.8784 0.2017; neighbours 3 Mo at 2.39 Å
S ×4 at 0.2500 0.3790 0.9897; neighbours 3 Mo at 2.39 Å
S ×4 at 0.2500 0.1181 0.2449; neighbours 3 Mo at 2.36–2.43 Å
S ×4 at 0.2500 0.8790 0.9467; neighbours 3 Mo at 2.39 Å
Volume 90.4 Å³ per formula unit, formation energy -0.766 eV/atom